Crystal structure (computed, machine-learned potential, ±3 kJ/mol per atom)

Fe10O9F11
Space group P1 (No. 1), 30 atoms in the conventional cell
Cell: a = 4.620 Å, b = 4.633 Å, c = 15.215 Å, α = 90.26 °, β = 90.28 °, γ = 91.62 °
Fe ×1 at 0.9975 0.9962 0.0002
Fe ×1 at 0.9732 0.9519 0.2078
Fe ×1 at 0.0481 0.0006 0.4016
Fe ×1 at 0.0472 0.9977 0.5978
Fe ×1 at 0.0370 0.0148 0.7924
Fe ×1 at 0.5141 0.5049 0.0934
Fe ×1 at 0.4643 0.4991 0.4998
Fe ×1 at 0.4694 0.5158 0.2987
Fe ×1 at 0.4628 0.5069 0.7014
Fe ×1 at 0.4887 0.4798 0.9071
O ×1 at 0.1876 0.8024 0.3005
O ×1 at 0.2034 0.8093 0.4996
O ×1 at 0.2009 0.8144 0.6994
O ×1 at 0.2981 0.2924 0.0024
O ×1 at 0.3117 0.3132 0.3979
O ×1 at 0.3102 0.3146 0.6006
O ×1 at 0.3121 0.3153 0.8023
O ×1 at 0.7026 0.6935 0.9981
O ×1 at 0.6778 0.6746 0.1994
F ×1 at 0.1890 0.7920 0.1048
F ×1 at 0.2024 0.8051 0.8957
F ×1 at 0.2783 0.2853 0.1983
F ×1 at 0.7016 0.7107 0.4003
F ×1 at 0.7040 0.7114 0.6004
F ×1 at 0.7090 0.7106 0.8003
F ×1 at 0.7960 0.1801 0.1064
F ×1 at 0.8076 0.2072 0.4997
F ×1 at 0.7917 0.1953 0.3010
F ×1 at 0.8088 0.1931 0.8940
F ×1 at 0.8050 0.2119 0.6991
Volume 325.5 Å³ per formula unit, formation energy -6140 kJ/mol